# Na2Z2P2SO12 in Cc (No. 9): Z = Al, Ga and In (calculated, ±3 kJ/mol per atom)

- Na2Al2P2SO12: a 14.456 Å, b 8.356 Å, c 8.534 Å, β 124.3 °, Z–O distance 1.81 Å, formation energy from the elements -4836 kJ/mol
- Na2Ga2P2SO12: a 14.716 Å, b 8.506 Å, c 8.630 Å, β 124.4 °, Z–O distance 1.87 Å, formation energy from the elements -4190 kJ/mol
- Na2In2P2SO12: a 15.302 Å, b 8.872 Å, c 8.940 Å, β 124.6 °, Z–O distance 2.04 Å, formation energy from the elements -4086 kJ/mol

* * *

# Crystal structures of Na2MgS2O12 (±3 kcal/mol)

A) P2_1/c, 251.2 Å³ per formula unit, relative energy 9.6 kcal/mol
   Na: 5 O at 2.19–2.82 Å
   Mg: 6 O at 1.95–2.48 Å
   S: 4 O at 1.45–1.49 Å
   O: 0 to 1 S at 1.45–1.49 Å, 0 to 2 Na at 2.19–2.82 Å, 0 to 1 Mg at 1.95–2.48 Å, 0 to 1 O at 1.20 Å

B) P2_1/c, 221.5 Å³ per formula unit, relative energy 0.0 kcal/mol
   Na: 7 O at 2.30–2.69 Å
   Mg: 6 O at 2.03–2.16 Å
   S: 4 O at 1.46–1.49 Å
   O: 0 to 1 S at 1.46–1.49 Å, 0 to 1 Mg at 2.03–2.16 Å, 0 to 2 Na at 2.30–2.69 Å, 0 to 1 O at 1.20 Å